## Crystal structures of Fe2TiSe4 (computed, ±5 kJ/mol)

a) Cm, 152.0 Å³ per formula unit, energy above the lowest 92.1 kJ/mol; a = 7.828 Å, b = 10.019 Å, c = 4.955 Å, β = 128.5 °
   Ti (0.519, 0.500, 0.646): 5 Se at 2.35–2.63 Å
   Fe (0.226, 0.254, 0.376): 5 Se at 2.47–2.60 Å
   Se (0.638, 0.500, 0.273): 2 Ti at 2.54–2.63 Å, 2 Fe at 2.60 Å
   Se (0.128, 0.242, 0.777): 3 Fe at 2.47–2.56 Å, 1 Ti at 2.52 Å
   Se (0.135, 0.500, 0.275): 1 Ti at 2.35 Å, 2 Fe at 2.53 Å
b) Cm, 131.7 Å³ per formula unit, energy above the lowest 0.0 kJ/mol; a = 13.195 Å, b = 3.558 Å, c = 6.326 Å, β = 117.5 °
   Ti (0.253, 0.000, 0.298): 6 Se at 2.47–2.72 Å
   Fe (0.499, 0.500, 0.005): 6 Se at 2.52–2.61 Å
   Fe (0.247, 0.500, 0.699): 6 Se at 2.49–2.73 Å
   Se (0.136, 0.500, 0.972): 3 Fe at 2.61–2.73 Å, 2 Ti at 2.62 Å
   Se (0.363, 0.000, 0.025): 4 Fe at 2.57–2.62 Å, 1 Ti at 2.72 Å
   Se (0.391, 0.500, 0.548): 2 Fe at 2.49–2.56 Å, 2 Ti at 2.52 Å
   Se (0.112, 0.000, 0.452): 1 Ti at 2.47 Å, 3 Fe at 2.49–2.52 Å
c) C2/m, 147.5 Å³ per formula unit, energy above the lowest 30.6 kJ/mol; a = 13.793 Å, b = 3.625 Å, c = 6.699 Å, β = 118.3 °
   Ti (0.500, 0.000, 0.500): 6 Se at 2.59–2.67 Å
   Fe (0.187, 0.000, 0.536): 4 Se at 2.33–2.41 Å
   Se (0.385, 0.000, 0.728): 3 Fe at 2.40 Å, 1 Ti at 2.67 Å
   Se (0.617, 0.500, 0.790): 1 Fe at 2.33 Å, 2 Ti at 2.59 Å